Relaxed crystal structure (calculated, machine-learned potential, ±0.7 kcal/mol per atom)

### AgCd3Hf3F20
Space group P6_3/m (No. 176), 54 atoms in the conventional cell
Cell: a = 10.489 Å, c = 8.320 Å
Hf ×6 at 0.5850 0.7223 0.2500; neighbours 7 F at 1.98–2.09 Å
Cd ×6 at 0.2698 0.8359 0.7500; neighbours 7 F at 2.19–2.44 Å
Ag ×2 at 0.0000 0.0000 0.7500; neighbours 5 F at 2.08–2.30 Å
F ×6 at 0.5855 0.5263 0.2500; neighbours 1 Hf at 2.06 Å, 2 Cd at 2.34–2.44 Å
F ×6 at 0.7656 0.9653 0.7500; neighbours 1 Hf at 2.07 Å, 1 Ag at 2.30 Å, 1 Cd at 2.30 Å
F ×6 at 0.5507 0.1846 0.7500; neighbours 2 Hf at 2.09 Å
F ×12 at 0.4249 0.2801 0.9881; neighbours 1 Hf at 1.98 Å, 1 Cd at 2.19 Å
F ×6 at 0.7744 0.7192 0.7500; neighbours 1 Hf at 2.04 Å, 1 Cd at 2.24 Å
F ×2 at 0.0000 0.0000 0.0000; neighbours 2 Ag at 2.08 Å
F ×2 at 0.3333 0.6667 0.7500; neighbours 3 Cd at 2.19 Å
Volume 396.4 Å³ per formula unit, formation energy -1977 kcal/mol
Same arrangement of atoms: AgCd3Zr3F20